Crystal structures of AlSeCl7 (calculated, ±6 kJ/mol)

A) P1, 239.0 Å³ per formula unit, relative energy 0.0 kJ/mol; a = 6.277 Å, b = 8.137 Å, c = 9.664 Å, α = 85.7 °, β = 77.6 °, γ = 83.0 °
   Al: 4 Cl at 2.11–2.16 Å
   Se: 3 Cl at 2.12 Å
   Cl: 0 to 1 Se at 2.12 Å, 0 to 1 Al at 2.11–2.16 Å
B) P1, 249.7 Å³ per formula unit, relative energy 115.1 kJ/mol; a = 6.362 Å, b = 8.352 Å, c = 9.772 Å, α = 82.3 °, β = 76.8 °, γ = 83.9 °
   Al: 4 Cl at 2.10–2.17 Å
   Se: 2 to 3 Cl at 2.09–2.14 Å
   Cl: 0 to 1 Al at 2.10–2.17 Å, 0 to 1 Se at 2.09–2.14 Å

* * *

Crystal structures of AlSi2O6 (±7 meV/atom)

1) P-1, 108.6 Å³ per formula unit, relative energy 0 meV/atom
   Al: 6 O at 1.84–1.90 Å
   Si: 4 O at 1.61–1.63 Å
   O: 0 to 2 Si at 1.61–1.63 Å, 0 to 2 Al at 1.84–1.90 Å, 0 to 1 O at 1.58 Å

2) P1, 187.2 Å³ per formula unit, relative energy 212 meV/atom
   Al: 4 O at 1.68–1.92 Å
   Si: 4 O at 1.56–1.74 Å
   O: 1 to 2 Si at 1.56–1.74 Å, 0 to 2 Al at 1.68–1.92 Å, 0 to 1 O at 1.49 Å

3) P2_1, 125.7 Å³ per formula unit, relative energy 218 meV/atom
   Al: 4 O at 1.69–1.87 Å
   Si: 4 O at 1.58–1.69 Å
   O: 1 to 2 Si at 1.58–1.69 Å, 0 to 1 Al at 1.69–1.87 Å

4) P1, 122.4 Å³ per formula unit, relative energy 218 meV/atom
   Al: 4 O at 1.69–1.87 Å
   Si: 4 O at 1.58–1.70 Å
   O: 1 to 2 Si at 1.58–1.70 Å, 0 to 1 Al at 1.69–1.87 Å

5) C2/c, 108.7 Å³ per formula unit, relative energy 1 meV/atom
   Al: 6 O at 1.83–1.90 Å
   Si: 4 O at 1.61–1.63 Å
   O: 0 to 2 Si at 1.61–1.63 Å, 0 to 2 Al at 1.83–1.90 Å, 0 to 1 O at 1.58 Å

6) I4_1cd, 168.5 Å³ per formula unit, relative energy 235 meV/atom
   Al: 4 O at 1.69–1.83 Å
   Si: 4 O at 1.58–1.64 Å
   O: 1 to 2 Si at 1.58–1.64 Å, 0 to 1 Al at 1.69–1.83 Å

* * *

Crystal structures of AlSi3O8 (±8 kJ/mol)

a) P2_1, 183.2 Å³ per formula unit, relative energy 4.2 kJ/mol
   Al: 4 O at 1.70–1.87 Å
   Si: 4 O at 1.57–1.72 Å
   O: 1 to 2 Si at 1.57–1.72 Å, 0 to 1 Al at 1.70–1.87 Å

b) P-1, 168.3 Å³ per formula unit, relative energy 1.5 kJ/mol
   Al: 4 O at 1.69–1.83 Å
   Si: 4 O at 1.58–1.65 Å
   O: 1 to 2 Si at 1.58–1.65 Å, 0 to 1 Al at 1.69–1.83 Å

c) P-1, 186.2 Å³ per formula unit, relative energy 71.5 kJ/mol
   Al: 4 O at 1.69–1.84 Å
   Si: 4 O at 1.58–1.67 Å, 0 to 1 Si at 2.35 Å
   O: 1 to 2 Si at 1.58–1.67 Å, 0 to 2 Al at 1.69–1.84 Å

d) P-1, 170.4 Å³ per formula unit, relative energy 11.3 kJ/mol
   Al: 4 O at 1.69–1.87 Å
   Si: 4 O at 1.58–1.71 Å
   O: 1 to 2 Si at 1.58–1.71 Å, 0 to 1 Al at 1.69–1.87 Å

e) Pc, 183.5 Å³ per formula unit, relative energy 0.0 kJ/mol
   Al: 4 O at 1.69–1.88 Å
   Si: 4 O at 1.58–1.69 Å
   O: 1 to 2 Si at 1.58–1.69 Å, 0 to 1 Al at 1.69–1.88 Å

* * *

Crystal structures of AlSn2O4 (±5 kJ/mol)

1) P1, 102.3 Å³ per formula unit, relative energy 8.0 kJ/mol
   Al: 5 O at 1.73–2.05 Å
   Sn: 3 to 6 O at 1.93–2.39 Å
   O: 1 to 2 Al at 1.73–2.05 Å, 1 to 3 Sn at 1.93–2.39 Å

2) P1, 93.9 Å³ per formula unit, relative energy 0.0 kJ/mol
   Al: 4 to 6 O at 1.75–2.03 Å
   Sn: 3 to 5 O at 1.98–2.67 Å, 0 to 1 Sn at 2.75 Å
   O: 1 to 2 Al at 1.75–2.03 Å, 1 to 3 Sn at 1.98–2.67 Å

* * *

Crystal structures of AlSnW2O8 (±1.9 kcal/mol)

1) P1, 139.0 Å³ per formula unit, energy above the lowest 40.9 kcal/mol
   Al: 4 O at 1.78–1.84 Å
   Sn: 7 O at 2.17–2.71 Å
   W: 6 to 7 O at 1.81–2.21 Å
   O: 1 to 2 W at 1.81–2.21 Å, 0 to 1 Al at 1.78–1.84 Å, 0 to 1 Sn at 2.17–2.71 Å
2) P2/c, 126.5 Å³ per formula unit, energy above the lowest 0.0 kcal/mol
   Al: 6 O at 1.83–2.00 Å
   Sn: 6 O at 2.03–2.07 Å
   W: 6 O at 1.92–2.14 Å, 1 W at 2.58 Å
   O: 1 to 2 W at 1.92–2.14 Å, 0 to 1 Al at 1.83–2.00 Å, 0 to 1 Sn at 2.03–2.07 Å

* * *

Crystal structures of AlTiO3 (±7 meV/atom)

A) Pm, 50.1 Å³ per formula unit, relative energy 234 meV/atom; a = 5.412 Å, b = 11.798 Å, c = 5.434 Å, β = 119.9 °
   Ti: 5 O at 1.82–2.11 Å, 2 Ti at 2.70–2.88 Å
   Al: 6 O at 1.94–2.07 Å
   O: 1 to 3 Ti at 1.82–2.11 Å, 0 to 3 Al at 1.94–2.07 Å
B) I4mm, 65.9 Å³ per formula unit, relative energy 134 meV/atom; a = 3.605 Å, c = 10.135 Å
   Ti: 5 O at 1.78–2.04 Å
   Al: 5 O at 1.72–1.91 Å
   O: 1 to 2 Al at 1.72–1.91 Å, 1 to 2 Ti at 1.78–2.04 Å
C) Cmcm, 50.4 Å³ per formula unit, relative energy 233 meV/atom; a = 9.402 Å, b = 5.445 Å, c = 11.820 Å
   Ti: 5 O at 1.82–2.08 Å, 2 Ti at 2.70 Å
   Al: 6 O at 2.00–2.06 Å
   O: 1 to 3 Ti at 1.82–2.08 Å, 0 to 3 Al at 2.00–2.06 Å
D) P6_3/mmc, 50.9 Å³ per formula unit, relative energy 276 meV/atom; a = 3.144 Å, c = 11.893 Å
   Ti: 5 O at 1.82–2.07 Å
   Al: 6 O at 2.03 Å
   O: 0 to 3 Al at 2.03 Å, 1 to 3 Ti at 1.82–2.07 Å
E) P-1, 47.4 Å³ per formula unit, relative energy 0 meV/atom; a = 4.861 Å, b = 4.891 Å, c = 5.284 Å, α = 65.6 °, β = 63.1 °, γ = 60.7 °
   Ti: 6 O at 1.93–2.23 Å, 1 Ti at 2.58 Å
   Al: 6 O at 1.85–1.99 Å
   O: 2 Al at 1.85–1.99 Å, 2 Ti at 1.93–2.23 Å